Relaxed crystal structures (computed, ±1.2 kcal/mol per atom)

### CuV2P2O14
Space group P1 (No. 1), 38 atoms in the conventional cell
Cell: a = 6.901 Å, b = 8.784 Å, c = 8.892 Å, α = 90.44 °, β = 91.63 °, γ = 110.53 °
V ×1 at 0.9282 0.4790 0.7487; neighbours 6 O at 1.57–2.44 Å
V ×1 at 0.0718 0.5212 0.2514; neighbours 6 O at 1.56–2.44 Å
V ×1 at 0.8558 0.9429 0.2499; neighbours 6 O at 1.74–1.98 Å
V ×1 at 0.1442 0.0572 0.7503; neighbours 6 O at 1.74–1.98 Å
Cu ×1 at 0.3279 0.8993 0.2559; neighbours 6 O at 1.83–2.42 Å
Cu ×1 at 0.6721 0.1011 0.7439; neighbours 6 O at 1.83–2.43 Å
P ×1 at 0.0116 0.2506 0.4962; neighbours 4 O at 1.50–1.56 Å
P ×1 at 0.9922 0.7524 0.9996; neighbours 4 O at 1.50–1.58 Å
P ×1 at 0.9893 0.7499 0.5039; neighbours 4 O at 1.50–1.56 Å
P ×1 at 0.0070 0.2473 0.0005; neighbours 4 O at 1.50–1.58 Å
O ×1 at 0.8745 0.1114 0.3990; neighbours 1 P at 1.50 Å, 1 V at 1.95 Å
O ×1 at 0.1162 0.8846 0.8988; neighbours 1 P at 1.50 Å, 1 V at 1.98 Å
O ×1 at 0.1264 0.8892 0.6010; neighbours 1 P at 1.50 Å, 1 V at 1.95 Å
O ×1 at 0.8825 0.1151 0.1010; neighbours 1 P at 1.50 Å, 1 V at 1.98 Å
O ×1 at 0.8655 0.3042 0.5975; neighbours 1 P at 1.56 Å, 1 V at 1.96 Å, 1 Cu at 2.26 Å
O ×1 at 0.1461 0.7141 0.1146; neighbours 1 P at 1.58 Å, 1 V at 2.02 Å, 1 Cu at 2.06 Å
O ×1 at 0.1353 0.6965 0.4025; neighbours 1 P at 1.56 Å, 1 V at 1.96 Å, 1 Cu at 2.26 Å
O ×1 at 0.8533 0.2857 0.8853; neighbours 1 P at 1.58 Å, 1 V at 2.02 Å, 1 Cu at 2.06 Å
O ×1 at 0.1757 0.2137 0.5915; neighbours 1 P at 1.52 Å, 1 V at 1.94 Å
O ×1 at 0.8272 0.7915 0.0863; neighbours 1 P at 1.53 Å, 1 V at 1.92 Å
O ×1 at 0.8250 0.7868 0.4088; neighbours 1 P at 1.52 Å, 1 V at 1.94 Å
O ×1 at 0.1722 0.2082 0.9141; neighbours 1 P at 1.53 Å, 1 V at 1.92 Å
O ×1 at 0.1312 0.3960 0.3967; neighbours 1 P at 1.55 Å, 1 V at 1.83 Å
O ×1 at 0.8773 0.5929 0.9098; neighbours 1 P at 1.55 Å, 1 V at 1.85 Å
O ×1 at 0.8697 0.6046 0.6034; neighbours 1 P at 1.55 Å, 1 V at 1.83 Å
O ×1 at 0.1217 0.4068 0.0903; neighbours 1 P at 1.55 Å, 1 V at 1.85 Å
O ×1 at 0.1704 0.5406 0.7535; neighbours 1 V at 1.57 Å
O ×1 at 0.8297 0.4595 0.2475; neighbours 1 V at 1.56 Å
O ×1 at 0.1219 0.9857 0.2593; neighbours 1 V at 1.74 Å, 1 Cu at 1.83 Å
O ×1 at 0.8782 0.0146 0.7401; neighbours 1 V at 1.74 Å, 1 Cu at 1.83 Å
O ×1 at 0.5530 0.4079 0.7515; neighbours 1 V at 2.44 Å
O ×1 at 0.4471 0.5923 0.2481; neighbours 1 V at 2.44 Å
O ×1 at 0.5871 0.8806 0.2475; neighbours 1 V at 1.74 Å, 1 Cu at 1.86 Å
O ×1 at 0.4128 0.1195 0.7532; neighbours 1 V at 1.74 Å, 1 Cu at 1.86 Å
O ×1 at 0.4785 0.0480 0.0349; neighbours 1 O at 1.21 Å, 1 Cu at 2.42 Å
O ×1 at 0.5318 0.9611 0.5433; neighbours 1 O at 1.21 Å, 1 Cu at 2.16 Å
O ×1 at 0.5208 0.9474 0.9634; neighbours 1 O at 1.21 Å, 1 Cu at 2.43 Å
O ×1 at 0.4689 0.0405 0.4569; neighbours 1 O at 1.21 Å, 1 Cu at 2.17 Å
Volume 252.3 Å³ per formula unit, formation energy -713 kcal/mol

### Li9Mg12FeP12O48
Space group P1 (No. 1), 82 atoms in the conventional cell
Cell: a = 7.925 Å, b = 10.432 Å, c = 12.544 Å, α = 73.75 °, β = 87.90 °, γ = 87.21 °
Li: neighbours 3 to 6 O at 1.82–2.48 Å
Mg: neighbours 3 to 7 O at 1.91–2.58 Å
Fe: neighbours 4 O at 1.97–2.42 Å
P: neighbours 3 to 4 O at 1.49–1.69 Å
O: neighbours 0 to 3 Mg at 1.91–2.58 Å, 0 to 2 Li at 1.82–2.48 Å, 0 to 2 P at 1.49–1.69 Å, 0 to 1 O at 1.48–1.52 Å, 0 to 1 Fe at 1.97–2.42 Å
Volume 994.2 Å³ per formula unit, formation energy -4199 kcal/mol

### CoMn2N2
Space group I4/mmm (No. 139), 10 atoms in the conventional cell
Cell: a = 2.868 Å, c = 11.615 Å
Mn ×4 at 0.0000 0.0000 0.3443; neighbours 5 N at 2.03–2.14 Å
Co ×2 at 0.5000 0.5000 0.5000; neighbours 2 N at 1.86 Å
N ×4 at 0.5000 0.5000 0.6602; neighbours 1 Co at 1.86 Å, 5 Mn at 2.03–2.14 Å
Volume 47.8 Å³ per formula unit, formation energy -30 kcal/mol
Same arrangement of atoms: NiCr2N2, NiMn2N2


Relaxed crystal structure (±0.7 kcal/mol per atom)

CaAsO6
Space group Cc (No. 9), 32 atoms in the conventional cell
Cell: a = 6.769 Å, b = 12.380 Å, c = 5.817 Å, β = 119.85 °
Ca ×4 at 0.2256 0.3469 0.7474; neighbours 8 O at 2.28–2.68 Å
As ×4 at 0.7708 0.3438 0.7749; neighbours 4 O at 1.65–1.90 Å
O ×4 at 0.5745 0.5578 0.0067; neighbours 1 O at 1.32 Å, 1 As at 1.90 Å
O ×4 at 0.6051 0.2912 0.8786; neighbours 1 As at 1.65 Å, 2 Ca at 2.39–2.54 Å
O ×4 at 0.9064 0.4133 0.3318; neighbours 1 Ca at 2.45 Å
O ×4 at 0.3847 0.5340 0.0062; neighbours 1 O at 1.32 Å, 2 Ca at 2.61–2.68 Å
O ×4 at 0.8501 0.2649 0.6052; neighbours 1 As at 1.66 Å, 2 Ca at 2.28–2.47 Å
O ×4 at 0.0001 0.4162 0.9702; neighbours 1 As at 1.66 Å, 1 Ca at 2.59 Å
Volume 105.7 Å³ per formula unit, formation energy -205 kcal/mol